## NdR in Pm-3m (No. 221): R = Al, In and Tl (computed, from a machine-learned potential, ±0.05 eV per atom)

| compound | a (Å) | volume per formula unit (Å³) | R–Nd distance (Å) | formation energy from the elements (eV per formula unit) |
| --- | --- | --- | --- | --- |
| NdAl | 3.670 | 49.4 | 3.18 | -0.89 |
| NdIn | 3.815 | 55.5 | 3.30 | -1.25 |
| NdTl | 3.834 | 56.4 | 3.32 | -1.16 |


## NdL in Pm-3m (No. 221): L = Zn, Cd and Hg (±0.05 eV/atom)

compound: NdZn, NdCd, NdHg
a (Å): 3.636, 3.793, 3.758
volume per formula unit (Å³): 48.1, 54.6, 53.1
formation energy from the elements (eV/atom): -0.346, -0.358, -0.637


## NdE in Cmcm (No. 63): E = Ni, Pd and Pt (±1.2 kcal/mol per atom)

compound	a (Å)	b (Å)	c (Å)	volume per formula unit (Å³)	formation energy from the elements (kcal/mol)
NdNi	3.766	10.486	4.307	42.5	-16
NdPd	3.819	10.783	4.545	46.8	-39
NdPt	3.860	10.822	4.446	46.4	-52


## NdX in Fm-3m (No. 225): X = P, Sb and Bi (±0.05 eV per atom)

compound,a (Å),X–Nd distance (Å),energy of formation (eV per formula unit)
NdP,5.829,2.91,-3.49
NdSb,6.299,3.15,-2.83
NdBi,6.389,3.19,-2.44


## NdGGa in Pnma (No. 62): G = Ni, Pd and Pt (±5 kJ/mol per atom)

compound,a (Å),b (Å),c (Å),volume per formula unit (Å³),energy of formation (kJ/mol)
NdNiGa,7.018,4.380,7.301,56.1,-185
NdPdGa,7.048,4.506,7.627,60.5,-270
NdPtGa,7.057,4.448,7.675,60.2,-321


## NdASi3 in I4mm (No. 107): A = Co, Rh and Ir (±1.2 kcal/mol per atom)

compound,a (Å),c (Å),A–Si distance (Å),energy of formation (kcal/mol)
NdCoSi3,4.090,9.583,2.24,−78
NdRhSi3,4.189,9.767,2.34,−96
NdIrSi3,4.206,9.774,2.34,−97